Crystal structures (computed, ±5 kJ/mol per atom)

CoCN
Space group R3m (No. 160), 9 atoms in the conventional cell
Cell: a = 2.800 Å, c = 10.901 Å
Co ×3 at 0.6667 0.3333 0.3318
C ×3 at 0.0000 0.0000 0.5535
N ×3 at 0.0000 0.0000 0.4390
Volume 24.7 Å³ per formula unit, formation energy 119 kJ/mol

Li8CoO4F2
Space group P-1 (No. 2), 15 atoms in the conventional cell
Cell: a = 5.359 Å, b = 5.412 Å, c = 5.912 Å, α = 63.88 °, β = 63.82 °, γ = 60.39 °
Li ×2 at 0.2438 0.5378 0.3357
Li ×2 at 0.1121 0.7862 0.6426
Li ×2 at 0.4805 0.1083 0.6332
Li ×2 at 0.5991 0.7172 0.9973
Co ×1 at 0.0000 0.0000 0.0000
O ×2 at 0.2412 0.9212 0.2368
O ×2 at 0.6044 0.2382 0.2378
F ×2 at 0.0999 0.4201 0.7174
Volume 128.2 Å³ per formula unit, formation energy -3166 kJ/mol